Crystal structures (computed, machine-learned potential, ±5 kJ/mol per atom)

LiMn6N7
Space group P1 (No. 1), 56 atoms in the conventional cell
Cell: a = 5.544 Å, b = 8.314 Å, c = 12.629 Å, α = 89.32 °, β = 88.74 °, γ = 88.55 °
Li ×1 at 0.4448 0.4186 0.7449; neighbours 4 N at 1.95–2.34 Å
Li ×1 at 0.5619 0.5724 0.2481; neighbours 4 N at 2.05–2.41 Å
Li ×1 at 0.4958 0.0987 0.6639; neighbours 3 N at 2.03–2.05 Å
Li ×1 at 0.5503 0.8817 0.2729; neighbours 4 N at 1.99–2.20 Å
Mn ×1 at 0.1030 0.4714 0.6022; neighbours 5 N at 1.95–2.13 Å, 3 Mn at 2.59–2.81 Å
Mn ×1 at 0.7852 0.5359 0.4319; neighbours 5 N at 1.94–2.19 Å, 1 Mn at 2.82 Å
Mn ×1 at 0.2134 0.1215 0.8970; neighbours 5 N at 1.89–2.26 Å, 1 Mn at 2.54 Å
Mn ×1 at 0.8974 0.9334 0.1036; neighbours 5 N at 1.91–2.07 Å, 3 Mn at 2.65–2.76 Å
Mn ×1 at 0.6742 0.2018 0.4533; neighbours 5 N at 1.89–2.03 Å, 2 Mn at 2.73–2.80 Å
Mn ×1 at 0.2966 0.7602 0.5115; neighbours 5 N at 1.93–2.15 Å
Mn ×1 at 0.7668 0.2472 0.0093; neighbours 5 N at 1.97–2.09 Å
Mn ×1 at 0.2780 0.7341 0.9632; neighbours 5 N at 1.92–2.07 Å, 2 Mn at 2.42–2.79 Å
Mn ×1 at 0.1377 0.0551 0.3291; neighbours 5 N at 1.89–2.07 Å, 3 Mn at 2.68–2.79 Å
Mn ×1 at 0.9245 0.9272 0.6830; neighbours 4 N at 1.88–1.94 Å, 3 Mn at 2.55–2.75 Å
Mn ×1 at 0.0839 0.4302 0.1818; neighbours 4 N at 1.83–1.87 Å, 2 Mn at 2.58–2.81 Å
Mn ×1 at 0.8602 0.5671 0.8466; neighbours 6 N at 2.01–2.66 Å, 3 Mn at 2.73–2.76 Å
Mn ×1 at 0.3496 0.7815 0.7461; neighbours 5 N at 1.98–2.16 Å, 3 Mn at 2.64–2.79 Å
Mn ×1 at 0.6479 0.2373 0.2385; neighbours 5 N at 1.99–2.28 Å, 2 Mn at 2.72 Å
Mn ×1 at 0.9660 0.2720 0.7595; neighbours 4 N at 1.83–1.93 Å, 3 Mn at 2.54–2.75 Å
Mn ×1 at 0.0424 0.7436 0.2644; neighbours 4 N at 1.86–1.94 Å, 2 Mn at 2.68–2.79 Å
Mn ×1 at 0.1087 0.1396 0.5611; neighbours 5 N at 1.91–2.02 Å, 2 Mn at 2.55–2.81 Å
Mn ×1 at 0.8042 0.8737 0.4552; neighbours 5 N at 1.87–2.10 Å, 1 Mn at 2.80 Å
Mn ×1 at 0.3077 0.4454 0.9444; neighbours 5 N at 1.84–2.03 Å, 1 Mn at 2.42 Å
Mn ×1 at 0.8248 0.6138 0.0603; neighbours 5 N at 1.88–2.05 Å, 3 Mn at 2.58–2.76 Å
Mn ×1 at 0.2399 0.3543 0.3868; neighbours 5 N at 1.95–2.15 Å, 2 Mn at 2.68–2.81 Å
Mn ×1 at 0.7052 0.6300 0.6435; neighbours 4 N at 1.79–1.86 Å, 4 Mn at 2.59–2.82 Å
Mn ×1 at 0.2986 0.0952 0.1271; neighbours 4 N at 1.79–1.85 Å, 3 Mn at 2.65–2.72 Å
Mn ×1 at 0.7243 0.9082 0.8836; neighbours 4 N at 1.96–2.00 Å, 1 Mn at 2.75 Å
N ×1 at 0.9622 0.3351 0.4896; neighbours 5 Mn at 2.00–2.05 Å
N ×1 at 0.9379 0.6746 0.5394; neighbours 5 Mn at 1.86–2.15 Å
N ×1 at 0.0601 0.1113 0.0321; neighbours 4 Mn at 1.81–1.98 Å
N ×1 at 0.9455 0.8000 0.9824; neighbours 5 Mn at 1.91–2.66 Å
N ×1 at 0.9900 0.3519 0.9015; neighbours 5 Mn at 1.93–2.26 Å
N ×1 at 0.1853 0.5573 0.0712; neighbours 4 Mn at 1.83–2.06 Å
N ×1 at 0.7837 0.0422 0.5650; neighbours 4 Mn at 1.93–2.02 Å, 1 Li at 2.05 Å
N ×1 at 0.1168 0.8506 0.3948; neighbours 4 Mn at 1.88–1.94 Å
N ×1 at 0.2364 0.2428 0.2337; neighbours 5 Mn at 1.85–2.28 Å
N ×1 at 0.7385 0.7649 0.7573; neighbours 5 Mn at 1.85–2.16 Å
N ×1 at 0.3719 0.9183 0.8787; neighbours 4 Mn at 1.90–2.04 Å
N ×1 at 0.6287 0.0914 0.1153; neighbours 4 Mn at 1.83–2.00 Å
N ×1 at 0.3784 0.6128 0.6289; neighbours 4 Mn at 1.83–2.05 Å, 1 Li at 2.20 Å
N ×1 at 0.5860 0.3839 0.3610; neighbours 4 Mn at 1.94–2.00 Å, 1 Li at 2.11 Å
N ×1 at 0.2366 0.2767 0.6680; neighbours 3 Mn at 1.87–1.95 Å, 2 Li at 1.95–2.04 Å
N ×1 at 0.5793 0.7290 0.4068; neighbours 3 Mn at 1.87–2.04 Å, 2 Li at 2.11–2.41 Å
N ×1 at 0.4770 0.2560 0.9212; neighbours 3 Mn at 1.84–1.97 Å
N ×1 at 0.7607 0.7497 0.1760; neighbours 3 Mn at 1.88–1.94 Å, 2 Li at 1.99–2.05 Å
N ×1 at 0.9319 0.0596 0.8025; neighbours 4 Mn at 1.85–2.06 Å
N ×1 at 0.2018 0.9179 0.1951; neighbours 4 Mn at 1.79–2.07 Å, 1 Li at 2.20 Å
N ×1 at 0.7971 0.4449 0.7058; neighbours 4 Mn at 1.79–2.13 Å, 1 Li at 2.02 Å
N ×1 at 0.0753 0.5308 0.3111; neighbours 4 Mn at 1.84–2.19 Å
N ×1 at 0.5863 0.5895 0.9559; neighbours 4 Mn at 1.90–2.07 Å
N ×1 at 0.3367 0.1454 0.4452; neighbours 4 Mn at 1.91–2.02 Å
N ×1 at 0.2156 0.6113 0.8398; neighbours 4 Mn at 1.92–2.01 Å, 1 Li at 2.34 Å
N ×1 at 0.7750 0.4043 0.1372; neighbours 4 Mn at 1.83–2.09 Å, 1 Li at 2.28 Å
N ×1 at 0.2431 0.9364 0.6290; neighbours 4 Mn at 1.88–2.11 Å, 1 Li at 2.03 Å
N ×1 at 0.7690 0.0605 0.3428; neighbours 4 Mn at 1.89–2.10 Å, 1 Li at 2.15 Å
Volume 145.4 Å³ per formula unit, formation energy -168 kJ/mol

---

Li2MnN2
Space group P-1 (No. 2), 15 atoms in the conventional cell
Cell: a = 5.183 Å, b = 5.401 Å, c = 6.363 Å, α = 98.50 °, β = 95.44 °, γ = 111.99 °
Li ×2 at 0.0252 0.8689 0.6609; neighbours 4 N at 2.04–2.49 Å
Li ×2 at 0.4953 0.2641 0.4996; neighbours 4 N at 2.03–2.16 Å
Li ×2 at 0.3616 0.0560 0.1295; neighbours 4 N at 2.02–2.13 Å
Mn ×1 at 0.5000 0.5000 0.0000; neighbours 4 N at 1.96–1.99 Å, 2 Mn at 2.55 Å
Mn ×2 at 0.8824 0.4156 0.8150; neighbours 4 N at 1.69–1.89 Å, 2 Mn at 2.42–2.55 Å
N ×2 at 0.1781 0.8595 0.3771; neighbours 1 Mn at 1.69 Å, 5 Li at 2.04–2.16 Å
N ×2 at 0.6698 0.5921 0.7450; neighbours 2 Mn at 1.77–1.96 Å, 4 Li at 2.02–2.09 Å
N ×2 at 0.2452 0.6870 0.9323; neighbours 3 Mn at 1.88–1.99 Å, 3 Li at 2.03–2.49 Å
Volume 53.7 Å³ per formula unit, formation energy -187 kJ/mol

---

LiMnN
Space group P-6m2 (No. 187), 3 atoms in the conventional cell
Cell: a = 3.501 Å, c = 3.684 Å
Li ×1 at 0.6667 0.3333 0.5000; neighbours 3 N at 2.02 Å
Mn ×1 at 0.3333 0.6667 0.0000; neighbours 2 N at 1.84 Å
N ×1 at 0.3333 0.6667 0.5000; neighbours 2 Mn at 1.84 Å, 3 Li at 2.02 Å
Volume 39.1 Å³ per formula unit, formation energy -35 kJ/mol

---

Li3MnN2
Space group P1 (No. 1), 24 atoms in the conventional cell
Cell: a = 6.879 Å, b = 6.885 Å, c = 7.073 Å, α = 117.27 °, β = 117.08 °, γ = 92.01 °
Li ×1 at 0.7047 0.1205 0.2687; neighbours 4 N at 2.10–2.26 Å
Li ×1 at 0.0613 0.1377 0.2474; neighbours 4 N at 2.07–2.39 Å
Li ×1 at 0.8881 0.3112 0.7480; neighbours 4 N at 2.07–2.39 Å
Li ×1 at 0.8698 0.9545 0.7679; neighbours 4 N at 2.09–2.27 Å
Li ×1 at 0.4536 0.0326 0.4969; neighbours 3 N at 1.94–2.08 Å
Li ×1 at 0.9698 0.5315 0.4852; neighbours 3 N at 1.99–2.13 Å
Li ×1 at 0.7827 0.7043 0.0019; neighbours 3 N at 1.94–2.09 Å
Li ×1 at 0.2826 0.2196 0.9905; neighbours 3 N at 1.98–2.12 Å
Li ×1 at 0.0393 0.9660 0.4975; neighbours 4 N at 2.03–2.14 Å
Li ×1 at 0.5338 0.4640 0.5008; neighbours 2 N at 1.91–1.95 Å
Li ×1 at 0.2061 0.7758 0.9928; neighbours 2 N at 1.91–1.95 Å
Li ×1 at 0.7131 0.2867 0.9946; neighbours 4 N at 2.03–2.14 Å
Mn ×1 at 0.3891 0.7976 0.7383; neighbours 2 N at 1.67–1.69 Å, 2 Mn at 2.45–2.52 Å
Mn ×1 at 0.3630 0.4608 0.7725; neighbours 2 N at 1.72–1.75 Å, 2 Mn at 2.45–2.51 Å
Mn ×1 at 0.2112 0.6132 0.2732; neighbours 2 N at 1.72–1.75 Å, 2 Mn at 2.45–2.52 Å
Mn ×1 at 0.5474 0.6389 0.2374; neighbours 2 N at 1.67–1.69 Å, 2 Mn at 2.45–2.51 Å
N ×1 at 0.1709 0.8799 0.7674; neighbours 1 Mn at 1.69 Å, 5 Li at 1.95–2.15 Å
N ×1 at 0.6683 0.9428 0.9148; neighbours 1 Mn at 1.67 Å, 5 Li at 2.07–2.39 Å
N ×1 at 0.0762 0.3049 0.5861; neighbours 1 Mn at 1.72 Å, 5 Li at 2.03–2.26 Å
N ×1 at 0.5783 0.3635 0.7248; neighbours 1 Mn at 1.75 Å, 5 Li at 1.91–2.12 Å
N ×1 at 0.0529 0.3270 0.0864; neighbours 1 Mn at 1.72 Å, 5 Li at 2.03–2.27 Å
N ×1 at 0.1141 0.8283 0.2255; neighbours 1 Mn at 1.75 Å, 5 Li at 1.91–2.12 Å
N ×1 at 0.6295 0.4211 0.2668; neighbours 1 Mn at 1.69 Å, 5 Li at 1.95–2.16 Å
N ×1 at 0.6945 0.9177 0.4145; neighbours 1 Mn at 1.67 Å, 5 Li at 2.06–2.39 Å
Volume 63.1 Å³ per formula unit, formation energy -225 kJ/mol

---

Na3Li5Mn5O9
Space group P1 (No. 1), 22 atoms in the conventional cell
Cell: a = 5.773 Å, b = 5.783 Å, c = 8.830 Å, α = 96.24 °, β = 95.85 °, γ = 119.50 °
Na ×1 at 0.5120 0.5119 0.5204; neighbours 6 O at 2.37–2.62 Å
Na ×1 at 0.1628 0.8297 0.5201; neighbours 6 O at 2.35–2.63 Å
Na ×1 at 0.8444 0.1442 0.5184; neighbours 6 O at 2.45–2.67 Å
Li ×1 at 0.3035 0.2413 0.9565; neighbours 4 O at 1.85–2.15 Å
Li ×1 at 0.0195 0.3683 0.0408; neighbours 4 O at 1.88–2.37 Å
Li ×1 at 0.6232 0.9677 0.9609; neighbours 4 O at 1.89–2.18 Å
Li ×1 at 0.7247 0.6606 0.0180; neighbours 3 O at 1.84–1.95 Å
Li ×1 at 0.9117 0.8977 0.7731; neighbours 4 O at 2.01–2.06 Å
Mn ×1 at 0.0960 0.0721 0.2400; neighbours 4 O at 2.02–2.09 Å
Mn ×1 at 0.2313 0.5670 0.7751; neighbours 4 O at 2.02–2.07 Å
Mn ×1 at 0.4287 0.7539 0.2413; neighbours 4 O at 2.04–2.08 Å
Mn ×1 at 0.6012 0.2523 0.7627; neighbours 4 O at 2.00–2.13 Å
Mn ×1 at 0.7383 0.3962 0.2505; neighbours 4 O at 2.04–2.08 Å
O ×1 at 0.9740 0.0131 0.0098; neighbours 5 Li at 1.84–2.06 Å, 1 Mn at 2.02 Å
O ×1 at 0.2283 0.2124 0.7092; neighbours 2 Li at 2.03–2.15 Å, 2 Mn at 2.05 Å, 3 Na at 2.46–2.62 Å
O ×1 at 0.3687 0.6235 0.0094; neighbours 4 Li at 1.90–2.04 Å, 2 Mn at 2.04–2.07 Å
O ×1 at 0.1127 0.4359 0.3147; neighbours 3 Mn at 2.07–2.09 Å, 1 Li at 2.37 Å, 3 Na at 2.60–2.67 Å
O ×1 at 0.5574 0.8800 0.7091; neighbours 2 Li at 2.01–2.18 Å, 2 Mn at 2.03–2.06 Å, 3 Na at 2.44–2.56 Å
O ×1 at 0.7847 0.7697 0.3282; neighbours 3 Mn at 2.07–2.09 Å, 3 Na at 2.45–2.52 Å
O ×1 at 0.4481 0.1010 0.3431; neighbours 3 Mn at 2.04–2.06 Å, 3 Na at 2.48–2.54 Å
O ×1 at 0.6686 0.3159 0.0093; neighbours 4 Li at 1.85–1.93 Å, 2 Mn at 2.08–2.13 Å
O ×1 at 0.8897 0.5487 0.6786; neighbours 2 Mn at 2.00–2.02 Å, 1 Li at 2.04 Å, 3 Na at 2.35–2.48 Å
Volume 250.9 Å³ per formula unit, formation energy -4100 kJ/mol

---

Na3Li5Mn5O9
Space group P1 (No. 1), 22 atoms in the conventional cell
Cell: a = 5.757 Å, b = 5.766 Å, c = 8.855 Å, α = 95.11 °, β = 96.74 °, γ = 119.89 °
Na ×1 at 0.4605 0.5326 0.4379; neighbours 6 O at 2.40–2.56 Å
Na ×1 at 0.8334 0.2196 0.4308; neighbours 6 O at 2.36–2.67 Å
Na ×1 at 0.1489 0.8784 0.4395; neighbours 6 O at 2.40–2.55 Å
Li ×1 at 0.0648 0.0968 0.1871; neighbours 4 O at 1.97–2.22 Å
Li ×1 at 0.2031 0.5962 0.6452; neighbours 3 O at 1.90–1.94 Å
Li ×1 at 0.5549 0.2676 0.6310; neighbours 3 O at 1.91–1.97 Å
Li ×1 at 0.8712 0.9373 0.6272; neighbours 3 O at 1.91–1.93 Å
Li ×1 at 0.0111 0.3817 0.0309; neighbours 4 O at 1.86–1.97 Å
Mn ×1 at 0.3045 0.3254 0.8524; neighbours 4 O at 2.00–2.11 Å
Mn ×1 at 0.4154 0.8193 0.1825; neighbours 4 O at 2.02–2.15 Å
Mn ×1 at 0.7076 0.4680 0.1838; neighbours 4 O at 2.01–2.13 Å
Mn ×1 at 0.5982 0.9771 0.8544; neighbours 4 O at 2.00–2.10 Å
Mn ×1 at 0.9484 0.7003 0.8559; neighbours 4 O at 2.01–2.10 Å
O ×1 at 0.7592 0.8273 0.2734; neighbours 1 Li at 1.97 Å, 2 Mn at 2.01 Å, 3 Na at 2.36–2.47 Å
O ×1 at 0.0825 0.4887 0.2441; neighbours 2 Li at 1.86–2.22 Å, 2 Mn at 2.10 Å, 3 Na at 2.45–2.55 Å
O ×1 at 0.4261 0.1588 0.2728; neighbours 1 Li at 1.97 Å, 2 Mn at 2.02 Å, 3 Na at 2.40–2.43 Å
O ×1 at 0.5321 0.9235 0.6238; neighbours 3 Li at 1.91–1.94 Å, 1 Mn at 2.00 Å, 3 Na at 2.47–2.67 Å
O ×1 at 0.8746 0.6034 0.6246; neighbours 3 Li at 1.90–1.93 Å, 1 Mn at 2.01 Å, 3 Na at 2.50–2.57 Å
O ×1 at 0.2097 0.2646 0.6221; neighbours 3 Li at 1.92–1.97 Å, 1 Mn at 2.00 Å, 3 Na at 2.43–2.48 Å
O ×1 at 0.2883 0.6699 0.9382; neighbours 1 Li at 1.97 Å, 4 Mn at 2.07–2.15 Å
O ×1 at 0.6706 0.3626 0.9417; neighbours 1 Li at 1.97 Å, 4 Mn at 2.06–2.13 Å
O ×1 at 0.9822 0.0548 0.9461; neighbours 2 Li at 1.88–2.10 Å, 3 Mn at 2.03–2.07 Å
Volume 249.3 Å³ per formula unit, formation energy -4036 kJ/mol

---

NaLiMnP2O7
Space group P1 (No. 1), 24 atoms in the conventional cell
Cell: a = 6.456 Å, b = 6.509 Å, c = 6.879 Å, α = 70.37 °, β = 81.63 °, γ = 80.91 °
Na ×1 at 0.9289 0.2783 0.3065; neighbours 8 O at 2.25–3.02 Å
Na ×1 at 0.2502 0.5535 0.9493; neighbours 6 O at 2.24–2.73 Å
Li ×1 at 0.7767 0.5522 0.9412; neighbours 4 O at 1.88–2.10 Å
Li ×1 at 0.0316 0.8513 0.5892; neighbours 4 O at 1.94–2.17 Å
Mn ×1 at 0.6425 0.1271 0.7677; neighbours 6 O at 2.15–2.23 Å
Mn ×1 at 0.3412 0.9257 0.2066; neighbours 6 O at 2.13–2.28 Å
P ×1 at 0.8435 0.8095 0.2179; neighbours 4 O at 1.50–1.61 Å
P ×1 at 0.5859 0.6886 0.6214; neighbours 4 O at 1.51–1.59 Å
P ×1 at 0.3930 0.3630 0.3522; neighbours 4 O at 1.50–1.62 Å
P ×1 at 0.1286 0.2266 0.7528; neighbours 4 O at 1.50–1.61 Å
O ×1 at 0.9377 0.6527 0.1023; neighbours 1 P at 1.50 Å, 1 Li at 1.94 Å, 2 Na at 2.24–2.37 Å
O ×1 at 0.9837 0.1055 0.6844; neighbours 1 P at 1.53 Å, 1 Li at 1.94 Å, 1 Mn at 2.19 Å, 1 Na at 2.52 Å
O ×1 at 0.7330 0.6500 0.4268; neighbours 2 P at 1.59 Å, 1 Na at 2.87 Å
O ×1 at 0.7117 0.8125 0.7079; neighbours 1 P at 1.53 Å, 2 Li at 1.94–2.13 Å, 1 Mn at 2.19 Å
O ×1 at 0.6715 0.9787 0.1071; neighbours 1 P at 1.52 Å, 2 Mn at 2.19–2.23 Å
O ×1 at 0.5729 0.4616 0.7809; neighbours 1 P at 1.52 Å, 1 Li at 2.10 Å, 1 Mn at 2.18 Å, 1 Na at 2.33 Å
O ×1 at 0.5930 0.2435 0.4442; neighbours 1 P at 1.50 Å, 1 Mn at 2.15 Å, 1 Na at 2.25 Å
O ×1 at 0.3730 0.8006 0.5533; neighbours 1 P at 1.51 Å, 1 Li at 2.17 Å, 1 Mn at 2.28 Å, 1 Na at 2.73 Å
O ×1 at 0.4165 0.5935 0.2045; neighbours 1 P at 1.52 Å, 1 Mn at 2.14 Å, 1 Na at 2.29 Å
O ×1 at 0.3107 0.0734 0.8641; neighbours 1 P at 1.53 Å, 2 Mn at 2.20–2.25 Å
O ×1 at 0.2882 0.2394 0.2492; neighbours 1 P at 1.52 Å, 1 Mn at 2.13 Å, 2 Na at 2.28–2.38 Å
O ×1 at 0.2262 0.3958 0.5420; neighbours 2 P at 1.61 Å, 1 Na at 3.02 Å
O ×1 at 0.0025 0.9122 0.2895; neighbours 1 P at 1.53 Å, 1 Li at 2.00 Å, 1 Mn at 2.19 Å, 1 Na at 2.39 Å
O ×1 at 0.0141 0.3724 0.8722; neighbours 1 P at 1.50 Å, 1 Li at 1.88 Å, 2 Na at 2.28–2.83 Å
Volume 133.8 Å³ per formula unit, formation energy -2959 kJ/mol

---

NaLiMnS2
Space group P3m1 (No. 156), 5 atoms in the conventional cell
Cell: a = 4.031 Å, c = 6.749 Å
Na ×1 at 0.3333 0.6667 0.9737; neighbours 6 S at 2.84–3.02 Å
Li ×1 at 0.6667 0.3333 0.6549; neighbours 4 S at 2.39–2.67 Å
Mn ×1 at 0.0000 0.0000 0.3791; neighbours 4 S at 2.39–2.46 Å
S ×1 at 0.6667 0.3333 0.2588; neighbours 3 Mn at 2.46 Å, 1 Li at 2.67 Å, 3 Na at 3.02 Å
S ×1 at 0.0000 0.0000 0.7336; neighbours 3 Li at 2.39 Å, 1 Mn at 2.39 Å, 3 Na at 2.84 Å
Volume 95.0 Å³ per formula unit, formation energy -650 kJ/mol